## Crystal structures (computed, ±0.05 eV/atom)

Mg2Si
Space group P-1 (No. 2), 12 atoms in the conventional cell
Cell: a = 5.343 Å, b = 6.425 Å, c = 7.615 Å, α = 108.02 °, β = 90.12 °, γ = 98.60 °
Mg ×2 at 0.7996 0.8997 0.6054; neighbours 3 Si at 2.64–2.73 Å, 8 Mg at 3.02–3.52 Å
Mg ×2 at 0.0477 0.7502 0.9703; neighbours 5 Si at 2.71–3.00 Å, 7 Mg at 3.13–3.52 Å
Mg ×2 at 0.5233 0.6596 0.1983; neighbours 4 Si at 2.77–2.98 Å, 7 Mg at 3.07–3.48 Å
Mg ×2 at 0.2801 0.6287 0.5808; neighbours 3 Si at 2.64–2.74 Å, 8 Mg at 3.02–3.29 Å
Si ×2 at 0.5715 0.8330 0.9023; neighbours 1 Si at 2.43 Å, 7 Mg at 2.69–3.00 Å
Si ×2 at 0.0255 0.6716 0.3002; neighbours 8 Mg at 2.64–2.82 Å
Volume 61.4 Å³ per formula unit, formation energy -0.039 eV/atom

---

SnCN2
Space group P6_3/mmc (No. 194), 8 atoms in the conventional cell
Cell: a = 3.877 Å, c = 9.902 Å
Sn ×2 at 0.0000 0.0000 0.0000; neighbours 6 N at 2.56 Å
C ×2 at 0.6667 0.3333 0.2500; neighbours 2 N at 1.23 Å
N ×4 at 0.6667 0.3333 0.1254; neighbours 1 C at 1.23 Å, 3 Sn at 2.56 Å
Volume 64.5 Å³ per formula unit, formation energy 0.352 eV/atom

---

Na2MnCPO7
Space group P1 (No. 1), 48 atoms in the conventional cell
Cell: a = 6.329 Å, b = 10.338 Å, c = 10.369 Å, α = 119.37 °, β = 90.60 °, γ = 91.37 °
Na ×1 at 0.5599 0.7554 0.7672; neighbours 6 O at 2.24–2.54 Å
Na ×1 at 0.0085 0.7789 0.2670; neighbours 7 O at 2.21–2.79 Å
Na ×1 at 0.5108 0.7705 0.2710; neighbours 7 O at 2.20–3.00 Å
Na ×1 at 0.4802 0.2348 0.7225; neighbours 6 O at 2.25–2.63 Å
Na ×1 at 0.9938 0.2329 0.7334; neighbours 7 O at 2.26–2.86 Å
Na ×1 at 0.4901 0.2372 0.2412; neighbours 7 O at 2.22–2.85 Å
Na ×1 at 0.9993 0.2385 0.2401; neighbours 7 O at 2.22–2.97 Å
Na ×1 at 0.1453 0.0020 0.8861; neighbours 5 O at 2.28–2.52 Å
Mn ×1 at 0.2596 0.6434 0.9314; neighbours 6 O at 1.90–2.47 Å
Mn ×1 at 0.2544 0.6463 0.4391; neighbours 6 O at 1.92–2.22 Å
Mn ×1 at 0.7473 0.3587 0.5653; neighbours 6 O at 1.91–2.25 Å
Mn ×1 at 0.7343 0.3577 0.0667; neighbours 6 O at 1.89–2.21 Å
P ×1 at 0.7545 0.5738 0.9429; neighbours 4 O at 1.52–1.56 Å
P ×1 at 0.7539 0.5701 0.4322; neighbours 4 O at 1.52–1.55 Å
P ×1 at 0.2535 0.4310 0.5663; neighbours 4 O at 1.51–1.57 Å
P ×1 at 0.2431 0.4318 0.0633; neighbours 4 O at 1.52–1.56 Å
C ×1 at 0.2581 0.9272 0.0974; neighbours 3 O at 1.26–1.32 Å
C ×1 at 0.2610 0.9187 0.6076; neighbours 3 O at 1.26–1.32 Å
C ×1 at 0.7508 0.0823 0.4023; neighbours 3 O at 1.24–1.33 Å
C ×1 at 0.7417 0.0859 0.8985; neighbours 3 O at 1.24–1.33 Å
O ×1 at 0.7608 0.9456 0.3420; neighbours 1 C at 1.24 Å, 2 Na at 2.20 Å
O ×1 at 0.7791 0.9519 0.8337; neighbours 1 C at 1.24 Å, 2 Na at 2.24–2.36 Å
O ×1 at 0.2664 0.8367 0.9530; neighbours 1 C at 1.32 Å, 1 Mn at 1.90 Å, 2 Na at 2.28–2.54 Å
O ×1 at 0.2588 0.8460 0.4621; neighbours 1 C at 1.32 Å, 1 Mn at 1.96 Å, 2 Na at 2.36–2.38 Å
O ×1 at 0.2710 0.8683 0.1784; neighbours 1 C at 1.26 Å, 2 Na at 2.29 Å, 1 Mn at 2.47 Å
O ×1 at 0.2867 0.8369 0.6668; neighbours 1 C at 1.28 Å, 1 Mn at 2.22 Å, 2 Na at 2.28–2.38 Å
O ×1 at 0.9604 0.6642 0.9681; neighbours 1 P at 1.53 Å, 1 Mn at 1.93 Å, 1 Na at 2.73 Å
O ×1 at 0.5692 0.6693 0.9490; neighbours 1 P at 1.53 Å, 1 Mn at 1.97 Å, 2 Na at 2.45–3.00 Å
O ×1 at 0.9511 0.6631 0.4416; neighbours 1 P at 1.53 Å, 1 Mn at 1.93 Å, 1 Na at 2.64 Å
O ×1 at 0.5616 0.6579 0.4326; neighbours 1 P at 1.53 Å, 1 Mn at 1.95 Å, 1 Na at 2.49 Å
O ×1 at 0.7447 0.5446 0.5678; neighbours 1 P at 1.55 Å, 1 Mn at 1.91 Å, 1 Na at 2.48 Å
O ×1 at 0.2760 0.5773 0.7078; neighbours 1 P at 1.51 Å, 1 Mn at 2.08 Å, 1 Na at 2.39 Å
O ×1 at 0.7329 0.5461 0.0776; neighbours 1 P at 1.56 Å, 1 Mn at 1.89 Å, 2 Na at 2.65–2.79 Å
O ×1 at 0.2409 0.5831 0.2017; neighbours 1 P at 1.52 Å, 1 Mn at 2.22 Å, 2 Na at 2.35–2.37 Å
O ×1 at 0.7510 0.4269 0.7986; neighbours 1 P at 1.52 Å, 1 Mn at 2.16 Å, 2 Na at 2.38–2.40 Å
O ×1 at 0.2618 0.4512 0.9234; neighbours 1 P at 1.56 Å, 1 Mn at 1.95 Å, 2 Na at 2.63–2.69 Å
O ×1 at 0.7537 0.4186 0.2925; neighbours 1 P at 1.52 Å, 1 Mn at 2.11 Å, 2 Na at 2.31–2.33 Å
O ×1 at 0.2468 0.4554 0.4287; neighbours 1 P at 1.57 Å, 1 Mn at 1.92 Å, 2 Na at 2.60–2.68 Å
O ×1 at 0.4402 0.3308 0.5473; neighbours 1 P at 1.54 Å, 1 Mn at 1.95 Å, 2 Na at 2.47–2.85 Å
O ×1 at 0.0535 0.3418 0.5611; neighbours 1 P at 1.53 Å, 1 Mn at 1.95 Å, 2 Na at 2.56–2.97 Å
O ×1 at 0.4265 0.3392 0.0670; neighbours 1 P at 1.53 Å, 1 Mn at 1.95 Å, 1 Na at 2.53 Å
O ×1 at 0.0429 0.3360 0.0440; neighbours 1 P at 1.54 Å, 1 Mn at 1.98 Å, 2 Na at 2.69–2.86 Å
O ×1 at 0.7474 0.1599 0.3369; neighbours 1 C at 1.28 Å, 2 Na at 2.23–2.25 Å, 1 Mn at 2.25 Å
O ×1 at 0.7198 0.1677 0.8383; neighbours 1 C at 1.28 Å, 1 Mn at 2.21 Å, 2 Na at 2.25–2.31 Å
O ×1 at 0.7435 0.1643 0.5485; neighbours 1 C at 1.33 Å, 1 Mn at 1.93 Å, 2 Na at 2.29–2.32 Å
O ×1 at 0.7357 0.1623 0.0455; neighbours 1 C at 1.33 Å, 1 Mn at 1.92 Å, 2 Na at 2.39 Å
O ×1 at 0.2352 0.0630 0.1390; neighbours 1 C at 1.26 Å, 3 Na at 2.22–2.43 Å
O ×1 at 0.2340 0.0561 0.6810; neighbours 1 C at 1.26 Å, 3 Na at 2.26–2.52 Å
Volume 147.7 Å³ per formula unit, formation energy -2.189 eV/atom

---

K2TlMoF6
Space group Fm-3m (No. 225), 40 atoms in the conventional cell
Cell: a = 9.197 Å
K ×8 at 0.7500 0.7500 0.7500; neighbours 12 F at 3.26 Å
Tl ×4 at 0.0000 0.0000 0.0000; neighbours 6 F at 2.56 Å
Mo ×4 at 0.5000 0.0000 0.0000; neighbours 6 F at 2.03 Å
F ×24 at 0.0000 0.0000 0.7213; neighbours 1 Mo at 2.03 Å, 1 Tl at 2.56 Å, 4 K at 3.26 Å
Volume 194.5 Å³ per formula unit, formation energy -2.476 eV/atom
Same arrangement of atoms: Sr2YWO6, Cs2RbInI6, Rb2AgAlBr6, K2FeAuF6

---

K2AuRuF6
Space group P-1 (No. 2), 10 atoms in the conventional cell
Cell: a = 5.542 Å, b = 5.797 Å, c = 6.172 Å, α = 103.91 °, β = 108.92 °, γ = 108.30 °
K ×2 at 0.4698 0.7504 0.2309; neighbours 8 F at 2.57–3.38 Å
Ru ×1 at 0.0000 0.0000 0.0000; neighbours 6 F at 1.96–2.05 Å
Au ×1 at 0.0000 0.5000 0.5000; neighbours 2 F at 2.03 Å
F ×2 at 0.1242 0.2920 0.8943; neighbours 1 Ru at 1.96 Å, 3 K at 2.57–3.04 Å
F ×2 at 0.1838 0.8193 0.8194; neighbours 1 Au at 2.03 Å, 1 Ru at 2.05 Å, 2 K at 2.72–2.78 Å
F ×2 at 0.3509 0.1737 0.3065; neighbours 1 Ru at 1.96 Å, 3 K at 2.57–3.38 Å
Volume 164.7 Å³ per formula unit, formation energy -1.987 eV/atom

---

Rb5Ni2CeN12O24
Space group Pn-3 (No. 201), 88 atoms in the conventional cell, origin choice 2
Cell: a = 10.592 Å
Rb ×4 at 0.5000 0.5000 0.0000; neighbours 12 O at 2.94–2.98 Å
Rb ×6 at 0.2500 0.7500 0.7500; neighbours 12 O at 2.88–3.25 Å
Ce ×2 at 0.2500 0.2500 0.2500; neighbours 12 O at 2.69 Å
Ni ×4 at 0.0000 0.0000 0.5000; neighbours 6 N at 2.08 Å
N ×24 at 0.5403 0.4724 0.6903; neighbours 2 O at 1.24–1.26 Å, 1 Ni at 2.08 Å
O ×24 at 0.6164 0.2440 0.9869; neighbours 1 N at 1.24 Å, 3 Rb at 2.88–3.13 Å
O ×24 at 0.2472 0.1235 0.0296; neighbours 1 N at 1.26 Å, 1 Ce at 2.69 Å, 2 Rb at 2.94–3.25 Å
Volume 594.2 Å³ per formula unit, formation energy -0.838 eV/atom